Relaxed crystal structures (computed, machine-learned potential, ±1.2 kcal/mol per atom)

### Mg6YV
Space group Amm2 (No. 38), 16 atoms in the conventional cell
Cell: a = 5.059 Å, b = 6.407 Å, c = 11.323 Å
Y ×2 at 0.0000 0.5000 0.3227; neighbours 2 V at 3.08 Å, 10 Mg at 3.16–3.35 Å
Mg ×4 at 0.0000 0.2600 0.0794; neighbours 8 Mg at 3.08–3.36 Å, 2 V at 3.12 Å, 2 Y at 3.16–3.35 Å
Mg ×2 at 0.0000 0.0000 0.3367; neighbours 10 Mg at 3.14–3.36 Å, 2 Y at 3.21 Å
Mg ×4 at 0.5000 0.7523 0.4225; neighbours 8 Mg at 3.09–3.27 Å, 2 V at 3.19–3.32 Å, 2 Y at 3.21 Å
Mg ×2 at 0.5000 0.0000 0.1699; neighbours 10 Mg at 3.16–3.27 Å, 2 V at 3.20 Å
V ×2 at 0.5000 0.5000 0.1668; neighbours 2 Y at 3.08 Å, 10 Mg at 3.12–3.32 Å
Volume 183.5 Å³ per formula unit, formation energy 28 kcal/mol

### Na2Fe7P6O24
Space group P-1 (No. 2), 39 atoms in the conventional cell
Cell: a = 6.443 Å, b = 8.381 Å, c = 8.687 Å, α = 92.91 °, β = 108.04 °, γ = 105.68 °
Na ×2 at 0.2617 0.9780 0.0386; neighbours 8 O at 2.33–3.00 Å
Fe ×2 at 0.6435 0.0660 0.3870; neighbours 6 O at 2.04–2.15 Å
Fe ×2 at 0.8662 0.6298 0.9415; neighbours 6 O at 1.88–2.14 Å
Fe ×2 at 0.7541 0.7296 0.2765; neighbours 6 O at 2.04–2.31 Å
Fe ×1 at 0.0000 0.5000 0.5000; neighbours 6 O at 2.11–2.34 Å
P ×2 at 0.1126 0.1256 0.3379; neighbours 4 O at 1.53–1.56 Å
P ×2 at 0.3612 0.6551 0.8738; neighbours 4 O at 1.51–1.56 Å
P ×2 at 0.2539 0.6968 0.2901; neighbours 4 O at 1.52–1.56 Å
O ×2 at 0.6220 0.1694 0.1672; neighbours 1 P at 1.51 Å, 1 Fe at 2.12 Å, 2 Na at 2.33–2.53 Å
O ×2 at 0.9043 0.8326 0.8380; neighbours 1 P at 1.56 Å, 1 Fe at 1.96 Å, 2 Na at 2.37–2.50 Å
O ×2 at 0.6855 0.9446 0.6016; neighbours 1 P at 1.53 Å, 2 Fe at 2.13–2.15 Å
O ×2 at 0.8164 0.3984 0.0381; neighbours 1 P at 1.55 Å, 2 Fe at 2.08–2.14 Å
O ×2 at 0.4667 0.8171 0.2703; neighbours 1 P at 1.53 Å, 2 Fe at 2.11–2.16 Å, 1 Na at 2.68 Å
O ×2 at 0.0387 0.7344 0.1747; neighbours 1 P at 1.56 Å, 2 Fe at 2.00–2.26 Å, 1 Na at 2.71 Å
O ×2 at 0.7165 0.4777 0.2779; neighbours 1 P at 1.54 Å, 2 Fe at 2.06–2.17 Å
O ×2 at 0.8673 0.7259 0.5434; neighbours 1 P at 1.53 Å, 2 Fe at 2.21–2.34 Å
O ×2 at 0.7643 0.2887 0.5380; neighbours 1 P at 1.54 Å, 2 Fe at 2.04–2.11 Å
O ×2 at 0.7412 0.4819 0.7439; neighbours 1 P at 1.52 Å, 1 Fe at 1.88 Å
O ×2 at 0.8889 0.9848 0.3173; neighbours 1 P at 1.55 Å, 2 Fe at 2.04–2.11 Å, 1 Na at 3.00 Å
O ×2 at 0.6002 0.6629 0.9951; neighbours 1 P at 1.56 Å, 2 Fe at 1.99–2.31 Å, 1 Na at 2.96 Å
Volume 424.8 Å³ per formula unit, formation energy -2019 kcal/mol

---

Crystal structures of Y2V10O53 (±40 kJ/mol)

a) P1, 936.2 Å³ per formula unit, energy above the lowest 69.1 kJ/mol
   Y: 9 to 10 O at 2.18–3.13 Å
   V: 6 O at 1.58–2.61 Å
   O: 0 to 6 V at 1.58–2.61 Å, 0 to 2 O at 1.20–1.46 Å, 0 to 2 Y at 2.18–3.13 Å
b) P1, 896.9 Å³ per formula unit, energy above the lowest 0.0 kJ/mol
   Y: 8 to 9 O at 2.18–2.98 Å
   V: 6 to 7 O at 1.58–2.73 Å
   O: 0 to 6 V at 1.58–2.73 Å, 0 to 2 O at 1.20–1.49 Å, 0 to 1 Y at 2.18–2.98 Å

---

Crystal structures of Li4Y3VO8 (±10 kJ/mol)

1) C2, 183.7 Å³ per formula unit, energy above the lowest 0.0 kJ/mol; a = 6.133 Å, b = 9.749 Å, c = 6.147 Å, β = 91.9 °
   Li: 4 to 5 O at 2.11–2.34 Å
   Y: 6 O at 2.17–2.31 Å
   V: 6 O at 2.03–2.16 Å
   O: 2 to 3 Y at 2.17–2.31 Å, 2 to 3 Li at 2.11–2.34 Å, 0 to 1 V at 2.03–2.16 Å

2) P1, 183.7 Å³ per formula unit, energy above the lowest 0.0 kJ/mol; a = 5.756 Å, b = 5.761 Å, c = 6.147 Å, α = 91.0 °, β = 91.1 °, γ = 115.7 °
   Li: 4 to 5 O at 2.11–2.35 Å
   Y: 6 O at 2.17–2.31 Å
   V: 6 O at 2.03–2.16 Å
   O: 2 to 3 Y at 2.17–2.31 Å, 2 to 3 Li at 2.11–2.35 Å, 0 to 1 V at 2.03–2.16 Å

---

Crystal structures of YVO4 (±7 meV/atom)

1) I4_1/amd, 79.2 Å³ per formula unit, relative energy 0 meV/atom
   Y: 8 O at 2.29–2.42 Å
   V: 4 O at 1.71 Å
   O: 1 V at 1.71 Å, 2 Y at 2.29–2.42 Å
2) I4_1/a, 70.1 Å³ per formula unit, relative energy 16 meV/atom
   Y: 8 O at 2.34–2.37 Å
   V: 4 O at 1.72 Å
   O: 1 V at 1.72 Å, 2 Y at 2.34–2.37 Å

---

Crystal structures of YVO3 (±0.8 kcal/mol)

1) P6_3cm, 62.1 Å³ per formula unit, energy above the lowest 15.4 kcal/mol; a = 6.016 Å, c = 11.893 Å
   Y (0.333, 0.667, 0.730): 7 O at 2.23–2.45 Å
   Y (0.000, 0.000, 0.275): 7 O at 2.24–2.46 Å
   V (0.000, 0.335, 0.998): 5 O at 1.90–2.03 Å
   O (0.333, 0.667, 0.524): 3 V at 2.02 Å, 1 Y at 2.45 Å
   O (0.000, 0.000, 0.481): 3 V at 2.03 Å, 1 Y at 2.46 Å
   O (0.000, 0.638, 0.339): 1 V at 1.90 Å, 3 Y at 2.31 Å
   O (0.000, 0.695, 0.666): 1 V at 2.01 Å, 3 Y at 2.23 Å
2) P2_1/c, 55.4 Å³ per formula unit, energy above the lowest 0.0 kcal/mol; a = 7.501 Å, b = 5.255 Å, c = 5.620 Å, β = 90.1 °
   Y (0.250, 0.520, 0.571): 9 O at 2.24–3.17 Å
   V (0.500, 0.500, 0.000): 6 O at 1.97–2.06 Å
   V (0.000, 0.000, 0.500): 6 O at 1.98–2.05 Å
   O (0.250, 0.111, 0.460): 2 V at 1.98 Å, 3 Y at 2.24–3.17 Å
   O (0.555, 0.194, 0.190): 2 V at 1.97–2.06 Å, 3 Y at 2.27–2.64 Å
   O (0.057, 0.815, 0.799): 2 V at 1.99–2.05 Å, 3 Y at 2.27–2.65 Å
3) P6_3mc, 62.9 Å³ per formula unit, energy above the lowest 17.6 kcal/mol; a = 3.496 Å, c = 11.884 Å
   Y (0.000, 0.000, 0.990): 7 O at 2.21–2.72 Å
   V (0.333, 0.667, 0.246): 5 O at 1.90–2.03 Å
   O (0.667, 0.333, 0.915): 1 V at 2.01 Å, 3 Y at 2.21 Å
   O (0.333, 0.667, 0.087): 1 V at 1.90 Å, 3 Y at 2.32 Å
   O (0.000, 0.000, 0.761): 3 V at 2.03 Å, 1 Y at 2.72 Å
4) Pm, 58.4 Å³ per formula unit, energy above the lowest 31.6 kcal/mol; a = 3.871 Å, b = 3.844 Å, c = 3.930 Å, β = 93.3 °
   Y (0.940, 0.000, 0.101): 11 O at 2.25–3.18 Å
   V (0.505, 0.500, 0.496): 6 O at 1.92–2.02 Å
   O (0.544, 0.500, 0.987): 2 V at 1.93–2.02 Å, 4 Y at 2.48–3.08 Å
   O (0.008, 0.500, 0.463): 2 V at 1.92–1.96 Å, 4 Y at 2.40–3.18 Å
   O (0.502, 0.000, 0.453): 2 V at 1.93 Å, 3 Y at 2.25–2.98 Å

---

Crystal structures of YV2O4 (±1.1 kcal/mol)

1) I4_1/amd, 77.1 Å³ per formula unit, energy above the lowest 0.0 kcal/mol
   Y: 8 O at 2.21–2.57 Å
   V: 6 O at 2.05–2.11 Å
   O: 3 V at 2.05–2.11 Å, 2 Y at 2.21–2.57 Å
2) Imma, 86.1 Å³ per formula unit, energy above the lowest 23.1 kcal/mol
   Y: 6 O at 2.22–2.26 Å
   V: 4 O at 1.92–1.94 Å
   V: 6 O at 2.13–2.19 Å
   O: 3 V at 1.94–2.19 Å, 1 Y at 2.26 Å
   O: 2 V at 1.92–2.13 Å, 2 Y at 2.22 Å
3) C2, 78.5 Å³ per formula unit, energy above the lowest 22.1 kcal/mol
   Y: 8 O at 2.25–2.49 Å
   Y: 8 O at 2.34–2.40 Å
   V: 4 O at 1.89–2.02 Å, 2 V at 2.53–2.85 Å
   V: 4 O at 1.90–2.04 Å, 2 V at 2.27–2.85 Å
   O: 2 V at 1.89–1.97 Å, 2 Y at 2.29–2.40 Å
   O: 2 V at 1.91–2.02 Å, 2 Y at 2.34–2.49 Å
   O: 2 V at 1.92–2.04 Å, 2 Y at 2.34–2.44 Å
   O: 2 V at 1.90–1.99 Å, 2 Y at 2.25–2.39 Å

---

Crystal structures of Mg6YV (±7 meV/atom)

1) Amm2, 183.5 Å³ per formula unit, energy above the lowest 0 meV/atom; a = 5.059 Å, b = 6.407 Å, c = 11.323 Å
   Y (0.000, 0.500, 0.323): 2 V at 3.08 Å, 10 Mg at 3.16–3.35 Å
   Mg (0.000, 0.260, 0.079): 8 Mg at 3.08–3.36 Å, 2 V at 3.12 Å, 2 Y at 3.16–3.35 Å
   Mg (0.000, 0.000, 0.337): 10 Mg at 3.14–3.36 Å, 2 Y at 3.21 Å
   Mg (0.500, 0.752, 0.422): 8 Mg at 3.09–3.27 Å, 2 V at 3.19–3.32 Å, 2 Y at 3.21 Å
   Mg (0.500, 0.000, 0.170): 10 Mg at 3.16–3.27 Å, 2 V at 3.20 Å
   V (0.500, 0.500, 0.167): 2 Y at 3.08 Å, 10 Mg at 3.12–3.32 Å

2) Amm2, 184.1 Å³ per formula unit, energy above the lowest 12 meV/atom; a = 5.115 Å, b = 6.395 Å, c = 11.255 Å
   Y (0.000, 0.000, 0.167): 10 Mg at 3.18–3.25 Å, 2 V at 3.20 Å
   Mg (0.000, 0.245, 0.419): 8 Mg at 3.14–3.26 Å, 2 V at 3.19–3.28 Å, 2 Y at 3.23–3.25 Å
   Mg (0.500, 0.737, 0.085): 8 Mg at 3.03–3.40 Å, 2 V at 3.11 Å, 2 Y at 3.20 Å
   Mg (0.500, 0.000, 0.335): 10 Mg at 3.15–3.27 Å, 2 Y at 3.18 Å
   Mg (0.500, 0.500, 0.323): 10 Mg at 3.07–3.40 Å, 2 V at 3.11 Å
   V (0.000, 0.500, 0.166): 10 Mg at 3.11–3.28 Å, 2 Y at 3.20 Å

---

Crystal structures of YV2S4 (±5 kJ/mol)

1) Imma, 145.3 Å³ per formula unit, energy above the lowest 0.0 kJ/mol
   Y: 6 S at 2.68 Å
   V: 4 S at 2.33 Å
   V: 6 S at 2.51–2.53 Å
   S: 3 V at 2.34–2.53 Å, 1 Y at 2.69 Å
   S: 2 V at 2.33–2.51 Å, 2 Y at 2.68 Å

2) I4_1/amd, 146.3 Å³ per formula unit, energy above the lowest 25.1 kJ/mol
   Y: 4 S at 2.57 Å
   V: 6 S at 2.48–2.52 Å
   S: 3 V at 2.48–2.52 Å, 1 Y at 2.57 Å

---

Crystal structures of Y2V2O7 (±7 meV/atom)

a) Cm, 157.0 Å³ per formula unit, energy above the lowest 71 meV/atom
   Y: 6 O at 2.20–2.29 Å
   V: 5 O at 1.80–2.38 Å
   V: 5 O at 1.77–2.45 Å
   O: 1 V at 1.81 Å, 2 Y at 2.20–2.26 Å
   O: 2 V at 1.81–2.45 Å, 2 Y at 2.27 Å
   O: 2 V at 1.84–2.38 Å, 2 Y at 2.28 Å
   O: 2 V at 1.77–1.80 Å
   O: 1 V at 1.79 Å, 2 Y at 2.22–2.29 Å
b) Fd-3m, 123.5 Å³ per formula unit, energy above the lowest 1 meV/atom
   Y: 8 O at 2.16–2.44 Å
   V: 6 O at 1.93 Å
   O: 2 V at 1.93 Å, 2 Y at 2.44 Å
   O: 4 Y at 2.16 Å
c) Fdd2, 124.2 Å³ per formula unit, energy above the lowest 0 meV/atom
   Y: 8 O at 2.16–2.48 Å
   V: 6 O at 1.79–2.08 Å
   O: 4 Y at 2.16 Å
   O: 2 V at 1.95 Å, 2 Y at 2.42 Å
   O: 2 V at 1.93–1.95 Å, 2 Y at 2.41–2.48 Å
   O: 2 V at 1.79–2.08 Å, 2 Y at 2.45 Å
   O: 2 V at 1.94 Å, 2 Y at 2.46 Å

---

Crystal structures of Mg14ZnYO16 (±20 kJ/mol)

1) P4/mmm, 315.9 Å³ per formula unit, relative energy 0.0 kJ/mol
   Y: 6 O at 2.14–2.21 Å
   Mg: 6 O at 2.02–2.27 Å
   Zn: 6 O at 2.14–2.24 Å
   O: 4 to 6 Mg at 2.02–2.27 Å, 0 to 2 Y at 2.14–2.21 Å, 0 to 2 Zn at 2.14–2.24 Å

2) Pmmm, 316.6 Å³ per formula unit, relative energy 12.8 kJ/mol
   Y: 6 O at 2.15–2.23 Å
   Mg: 6 O at 2.02–2.28 Å
   Zn: 6 O at 2.12–2.25 Å
   O: 4 to 6 Mg at 2.02–2.28 Å, 0 to 2 Y at 2.15–2.23 Å, 0 to 2 Zn at 2.12–2.25 Å